## Crystal structures (computed, ±0.05 eV per atom)

### SmYRh2
Space group Fm-3m (No. 225), 16 atoms in the conventional cell
Cell: a = 6.845 Å
Sm ×4 at 0.0000 0.0000 0.0000; neighbours 8 Rh at 2.96 Å, 6 Y at 3.42 Å, 12 Sm at 4.84 Å
Y ×4 at 0.0000 0.0000 0.5000; neighbours 8 Rh at 2.96 Å, 6 Sm at 3.42 Å
Rh ×8 at 0.7500 0.2500 0.2500; neighbours 4 Y at 2.96 Å, 4 Sm at 2.96 Å, 6 Rh at 3.42 Å
Volume 80.2 Å³ per formula unit, formation energy -3.10 eV per formula unit

### Mg4Si7
Space group P1 (No. 1), 22 atoms in the conventional cell
Cell: a = 3.808 Å, b = 6.982 Å, c = 14.758 Å, α = 83.66 °, β = 89.95 °, γ = 89.95 °
Mg ×1 at 0.0675 0.8955 0.9448; neighbours 10 Si at 2.73–3.08 Å
Mg ×1 at 0.0685 0.7037 0.4995; neighbours 4 Si at 2.69–3.06 Å, 8 Mg at 3.13–3.32 Å
Mg ×1 at 0.5691 0.9375 0.3391; neighbours 7 Si at 2.85–2.94 Å, 3 Mg at 3.18–3.32 Å
Mg ×1 at 0.5684 0.5054 0.6581; neighbours 5 Si at 2.76–3.07 Å, 5 Mg at 3.21–3.47 Å
Mg ×1 at 0.0679 0.4570 0.8342; neighbours 10 Si at 2.83–3.06 Å, 2 Mg at 3.21 Å
Mg ×1 at 0.5674 0.2871 0.1813; neighbours 8 Si at 2.69–3.00 Å, 1 Mg at 3.18 Å
Mg ×1 at 0.5689 0.3989 0.4267; neighbours 8 Si at 2.80–2.89 Å, 3 Mg at 3.13–3.46 Å
Mg ×1 at 0.5685 0.9962 0.5858; neighbours 8 Si at 2.72–2.94 Å, 4 Mg at 3.16–3.47 Å
Si ×1 at 0.5672 0.5921 0.9656; neighbours 4 Si at 2.40–2.52 Å, 4 Mg at 2.84–2.95 Å
Si ×1 at 0.5676 0.2542 0.9496; neighbours 4 Si at 2.35–2.51 Å, 2 Mg at 2.83 Å
Si ×1 at 0.0680 0.1783 0.0585; neighbours 4 Si at 2.51–2.53 Å, 3 Mg at 2.73–2.79 Å
Si ×1 at 0.0659 0.5630 0.0781; neighbours 2 Si at 2.52 Å, 3 Mg at 2.87–3.00 Å
Si ×1 at 0.0688 0.3188 0.5651; neighbours 2 Si at 2.35–2.39 Å, 7 Mg at 2.75–2.94 Å
Si ×1 at 0.0688 0.0885 0.4563; neighbours 2 Si at 2.34–2.39 Å, 7 Mg at 2.69–2.88 Å
Si ×1 at 0.5721 0.6665 0.2068; neighbours 3 Si at 2.38–2.48 Å, 2 Mg at 2.72–2.86 Å
Si ×1 at 0.5671 0.1241 0.8091; neighbours 4 Si at 2.35–2.47 Å, 4 Mg at 3.06–3.08 Å
Si ×1 at 0.0684 0.7812 0.6997; neighbours 3 Si at 2.51–2.57 Å, 6 Mg at 2.82–3.06 Å
Si ×1 at 0.5689 0.9450 0.0976; neighbours 3 Si at 2.38–2.53 Å, 3 Mg at 2.81–3.00 Å
Si ×1 at 0.0708 0.6274 0.3144; neighbours 3 Si at 2.47–2.58 Å, 5 Mg at 2.84–2.94 Å
Si ×1 at 0.5682 0.7701 0.8113; neighbours 4 Si at 2.47–2.51 Å, 5 Mg at 2.89–3.07 Å
Si ×1 at 0.0675 0.1464 0.7110; neighbours 4 Si at 2.35–2.57 Å, 3 Mg at 2.93–2.98 Å
Si ×1 at 0.0681 0.2594 0.3109; neighbours 2 Si at 2.34–2.58 Å, 6 Mg at 2.69–2.94 Å
Volume 195.0 Å³ per formula unit, formation energy 1.87 eV per formula unit

### EuSO4
Space group Pnma (No. 62), 24 atoms in the conventional cell
Cell: a = 8.324 Å, b = 5.301 Å, c = 6.841 Å
Eu ×4 at 0.1831 0.2500 0.8429; neighbours 12 O at 2.52–3.25 Å
S ×4 at 0.9361 0.7500 0.6851; neighbours 4 O at 1.46–1.48 Å
O ×8 at 0.9208 0.5239 0.8116; neighbours 1 S at 1.48 Å, 3 Eu at 2.63–2.79 Å
O ×4 at 0.9068 0.2500 0.4088; neighbours 1 S at 1.46 Å, 3 Eu at 2.52–3.25 Å
O ×4 at 0.1964 0.2500 0.4570; neighbours 1 S at 1.47 Å, 3 Eu at 2.64–2.94 Å
Volume 75.5 Å³ per formula unit, formation energy -15.09 eV per formula unit

## Crystal structure (±0.7 kcal/mol per atom)

### Rb2CuNdBr6
Space group Fm-3m (No. 225), 40 atoms in the conventional cell
Cell: a = 10.941 Å
Rb ×8; neighbours 12 Br at 3.87 Å
Nd ×4; neighbours 6 Br at 2.83 Å
Cu ×4; neighbours 6 Br at 2.64 Å
Br ×24; neighbours 1 Cu at 2.64 Å, 1 Nd at 2.83 Å, 4 Rb at 3.87 Å
Volume 327.4 Å³ per formula unit, formation energy -404 kcal/mol
Same arrangement of atoms: Eu2ErTaO6, Ba2PrNbO6, Cs2TbAuCl6, Rb2CuLuCl6